# Crystal structures (calculated, machine-learned potential, ±0.05 eV/atom)

LiMg6BO7
Space group Cm (No. 8), 30 atoms in the conventional cell
Cell: a = 5.996 Å, b = 5.954 Å, c = 8.033 Å, β = 90.24 °
Li ×2 at 0.5043 0.5000 0.0028
Mg ×2 at 0.9995 0.5000 0.0034
Mg ×2 at 0.0076 0.5000 0.5026
Mg ×4 at 0.7602 0.7579 0.2544
Mg ×4 at 0.2506 0.2528 0.7539
B ×2 at 0.5729 0.5000 0.5164
O ×2 at 0.4832 0.5000 0.6934
O ×2 at 0.0005 0.5000 0.2572
O ×2 at 0.9985 0.5000 0.7487
O ×4 at 0.2496 0.2497 0.0023
O ×4 at 0.7064 0.7031 0.5022
Volume 143.4 Å³ per formula unit, formation energy -2.611 eV/atom

---

Rb3Ba
Space group I4/mmm (No. 139), 8 atoms in the conventional cell
Cell: a = 6.807 Å, c = 14.103 Å
Rb ×4 at 0.0000 0.5000 0.2500
Rb ×2 at 0.0000 0.0000 0.5000
Ba ×2 at 0.5000 0.5000 0.5000
Volume 326.8 Å³ per formula unit, formation energy 0.130 eV/atom

# Crystal structures (±1.2 kcal/mol per atom)

### Y2Mn3N4
Space group P-1 (No. 2), 18 atoms in the conventional cell
Cell: a = 6.260 Å, b = 6.351 Å, c = 6.493 Å, α = 63.47 °, β = 87.89 °, γ = 86.49 °
Y ×2 at 0.7456 0.3571 0.1126; neighbours 6 N at 2.32–2.54 Å
Y ×2 at 0.7500 0.8468 0.5998; neighbours 6 N at 2.35–2.50 Å
Mn ×2 at 0.1332 0.1606 0.9258; neighbours 4 N at 1.97–2.14 Å, 3 Mn at 2.53–2.69 Å
Mn ×2 at 0.5223 0.1480 0.7966; neighbours 3 N at 1.93–2.17 Å, 3 Mn at 2.48–2.56 Å
Mn ×2 at 0.8567 0.3393 0.5741; neighbours 4 N at 2.00–2.20 Å, 3 Mn at 2.54–2.69 Å
N ×2 at 0.4107 0.2303 0.0385; neighbours 3 Mn at 1.96–2.17 Å, 3 Y at 2.37–2.50 Å
N ×2 at 0.0349 0.9972 0.7525; neighbours 3 Mn at 1.97–2.20 Å, 3 Y at 2.38–2.50 Å
N ×2 at 0.0255 0.5049 0.2501; neighbours 3 Mn at 2.00–2.15 Å, 3 Y at 2.38–2.54 Å
N ×2 at 0.4008 0.7687 0.5204; neighbours 2 Mn at 1.93–2.01 Å, 3 Y at 2.32–2.40 Å
Volume 115.3 Å³ per formula unit, formation energy -203 kcal/mol

---

### Mg14MnZn
Space group P-6m2 (No. 187), 16 atoms in the conventional cell
Cell: a = 6.271 Å, c = 10.088 Å
Mg ×3 at 0.6679 0.8339 0.0000; neighbours 10 Mg at 3.10–3.15 Å, 2 Mn at 3.14 Å
Mg ×3 at 0.6650 0.8325 0.5000; neighbours 10 Mg at 3.11–3.15 Å, 2 Zn at 3.14 Å
Mg ×6 at 0.8294 0.1706 0.2510; neighbours 10 Mg at 3.06–3.21 Å, 1 Zn at 3.07 Å, 1 Mn at 3.09 Å
Mg ×2 at 0.3333 0.6667 0.2493; neighbours 12 Mg at 3.10–3.14 Å
Mn ×1 at 0.6667 0.3333 0.0000; neighbours 12 Mg at 3.09–3.14 Å
Zn ×1 at 0.6667 0.3333 0.5000; neighbours 12 Mg at 3.07–3.14 Å
Volume 343.6 Å³ per formula unit, formation energy 11 kcal/mol

---

### Ca2Dy3Sb3O14
Space group C2/c (No. 15), 88 atoms in the conventional cell
Cell: a = 10.450 Å, b = 10.459 Å, c = 10.319 Å, β = 90.53 °
Ca ×4 at 0.2500 0.7500 0.5000; neighbours 8 O at 2.43–2.78 Å
Ca ×4 at 0.5000 0.2315 0.2500; neighbours 8 O at 2.32–2.98 Å
Dy ×4 at 0.5000 0.7317 0.2500; neighbours 8 O at 2.24–2.69 Å
Dy ×8 at 0.7476 0.0040 0.7236; neighbours 7 O at 2.20–2.57 Å
Sb ×4 at 0.2500 0.7500 0.0000; neighbours 6 O at 1.94–1.99 Å
Sb ×4 at 0.5000 0.0000 0.0000; neighbours 6 O at 1.96–2.00 Å
Sb ×4 at 0.5000 0.5000 0.5000; neighbours 6 O at 1.97–1.99 Å
O ×8 at 0.3746 0.8735 0.9275; neighbours 2 Sb at 1.99–2.00 Å, 1 Dy at 2.43 Å, 1 Ca at 2.52 Å
O ×8 at 0.6193 0.6305 0.4336; neighbours 2 Sb at 1.97 Å, 2 Dy at 2.49–2.57 Å
O ×8 at 0.2644 0.8087 0.1774; neighbours 1 Sb at 1.94 Å, 2 Dy at 2.21–2.69 Å, 1 Ca at 2.98 Å
O ×8 at 0.3865 0.0720 0.1316; neighbours 1 Sb at 1.96 Å, 1 Dy at 2.21 Å, 2 Ca at 2.38–2.70 Å
O ×8 at 0.5854 0.8767 0.1172; neighbours 1 Sb at 1.98 Å, 2 Dy at 2.24–2.37 Å, 1 Ca at 2.49 Å
O ×8 at 0.4064 0.6180 0.6137; neighbours 1 Sb at 1.97 Å, 2 Ca at 2.32–2.43 Å, 1 Dy at 2.34 Å
O ×8 at 0.1087 0.9263 0.6405; neighbours 1 Sb at 1.99 Å, 2 Dy at 2.20–2.31 Å, 1 Ca at 2.78 Å
Volume 282.0 Å³ per formula unit, formation energy -1459 kcal/mol

---

### K2AlF5
Space group P4/mmm (No. 123), 8 atoms in the conventional cell
Cell: a = 5.877 Å, c = 3.664 Å
K ×2 at 0.0000 0.5000 0.5000; neighbours 10 F at 2.79–2.94 Å
Al ×1 at 0.0000 0.0000 0.0000; neighbours 6 F at 1.78–1.83 Å
F ×4 at 0.2141 0.2141 0.0000; neighbours 1 Al at 1.78 Å, 4 K at 2.79 Å
F ×1 at 0.0000 0.0000 0.5000; neighbours 2 Al at 1.83 Å, 4 K at 2.94 Å
Volume 126.5 Å³ per formula unit, formation energy -655 kcal/mol

---

### Na8CaTi3Si5SO24
Space group P1 (No. 1), 126 atoms in the conventional cell
Cell: a = 8.970 Å, b = 8.976 Å, c = 21.637 Å, α = 89.36 °, β = 89.76 °, γ = 60.14 °
Na: neighbours 6 to 9 O at 2.21–3.05 Å
Ca: neighbours 6 O at 2.15–2.54 Å
Ti: neighbours 6 O at 1.77–2.43 Å
Si: neighbours 4 O at 1.57–1.70 Å
S: neighbours 4 O at 1.45–1.49 Å
O: neighbours 0 to 1 S at 1.45–1.49 Å, 0 to 1 Ca at 2.15–2.54 Å, 1 to 4 Na at 2.21–3.05 Å, 0 to 1 Si at 1.57–1.70 Å, 0 to 1 Ti at 1.77–2.43 Å
Volume 503.5 Å³ per formula unit, formation energy -2699 kcal/mol

---

### MgAs4P4O16
Space group P1 (No. 1), 25 atoms in the conventional cell
Cell: a = 5.048 Å, b = 8.361 Å, c = 9.130 Å, α = 95.28 °, β = 90.15 °, γ = 97.20 °
Mg ×1 at 0.2453 0.1097 0.9180; neighbours 3 O at 1.92–1.95 Å
As ×1 at 0.1123 0.3716 0.3281; neighbours 3 O at 1.76–1.84 Å
As ×1 at 0.8059 0.6883 0.7514; neighbours 3 O at 1.78–1.83 Å
As ×1 at 0.7455 0.8255 0.2322; neighbours 3 O at 1.80–1.85 Å
As ×1 at 0.2322 0.3306 0.7275; neighbours 2 O at 1.91–1.93 Å
P ×1 at 0.2171 0.7236 0.4020; neighbours 4 O at 1.47–1.60 Å
P ×1 at 0.7317 0.3257 0.5811; neighbours 4 O at 1.52–1.55 Å
P ×1 at 0.7520 0.1451 0.1119; neighbours 4 O at 1.49–1.58 Å
P ×1 at 0.3167 0.7717 0.9228; neighbours 4 O at 1.49–1.59 Å
O ×1 at 0.1917 0.6651 0.5494; neighbours 1 P at 1.47 Å
O ×1 at 0.7984 0.3852 0.4282; neighbours 1 P at 1.55 Å, 1 As at 1.84 Å
O ×1 at 0.8793 0.0611 0.9834; neighbours 1 P at 1.50 Å, 1 Mg at 1.95 Å
O ×1 at 0.3304 0.8220 0.0840; neighbours 1 P at 1.49 Å
O ×1 at 0.1512 0.5747 0.2792; neighbours 1 P at 1.60 Å, 1 As at 1.78 Å
O ×1 at 0.7360 0.4705 0.6992; neighbours 1 P at 1.54 Å, 1 As at 1.83 Å
O ×1 at 0.7572 0.0434 0.2492; neighbours 1 P at 1.58 Å, 1 As at 1.81 Å
O ×1 at 0.3287 0.9071 0.8244; neighbours 1 P at 1.50 Å, 1 Mg at 1.92 Å
O ×1 at 0.0465 0.6548 0.8850; neighbours 1 P at 1.59 Å, 1 As at 1.78 Å
O ×1 at 0.4801 0.1896 0.0847; neighbours 1 P at 1.49 Å, 1 Mg at 1.94 Å
O ×1 at 0.9260 0.2129 0.6277; neighbours 1 P at 1.53 Å, 1 As at 1.91 Å
O ×1 at 0.5095 0.8009 0.3783; neighbours 1 P at 1.56 Å, 1 As at 1.80 Å
O ×1 at 0.9395 0.3080 0.1606; neighbours 1 P at 1.58 Å, 1 As at 1.76 Å
O ×1 at 0.5426 0.6618 0.8828; neighbours 1 P at 1.58 Å, 1 As at 1.80 Å
O ×1 at 0.0249 0.8461 0.3677; neighbours 1 P at 1.55 Å, 1 As at 1.85 Å
O ×1 at 0.4490 0.2384 0.5768; neighbours 1 P at 1.52 Å, 1 As at 1.93 Å
Volume 380.7 Å³ per formula unit, formation energy -1138 kcal/mol